Relaxed crystal structures (computed, ±1.2 kcal/mol per atom)

### Li3Pd4Sn11
Space group Amm2 (No. 38), 36 atoms in the conventional cell
Cell: a = 8.324 Å, b = 9.442 Å, c = 9.237 Å
Li ×4 at 0.0000 0.7531 0.2534; neighbours 2 Pd at 2.66 Å, 8 Sn at 2.89–2.93 Å
Li ×2 at 0.5000 0.0000 0.6740; neighbours 4 Pd at 2.92 Å, 3 Sn at 3.00 Å
Sn ×4 at 0.8166 0.0000 0.8327; neighbours 2 Pd at 2.77 Å, 3 Li at 2.93–3.02 Å, 6 Sn at 2.96–3.41 Å
Sn ×4 at 0.8192 0.0000 0.1534; neighbours 2 Pd at 2.74 Å, 2 Li at 2.92 Å, 5 Sn at 2.96–3.40 Å
Sn ×8 at 0.8182 0.1547 0.5027; neighbours 2 Pd at 2.72–2.75 Å, 2 Li at 2.89–2.92 Å, 5 Sn at 2.92–3.38 Å
Sn ×2 at 0.5000 0.0000 0.3489; neighbours 4 Pd at 2.91 Å, 1 Li at 3.00 Å, 8 Sn at 3.21–3.45 Å
Sn ×4 at 0.5000 0.3354 0.4962; neighbours 4 Pd at 2.86 Å, 8 Sn at 3.11–3.45 Å
Pd ×8 at 0.6802 0.7544 0.2488; neighbours 2 Li at 2.66–2.92 Å, 7 Sn at 2.72–2.91 Å, 1 Pd at 3.00 Å
Volume 363.0 Å³ per formula unit, formation energy −170 kcal/mol

---

### CH16B10Se
Space group P2_1/c (No. 14), 112 atoms in the conventional cell
Cell: a = 7.597 Å, b = 9.804 Å, c = 13.649 Å, β = 100.13 °
B ×4 at 0.7950 0.3459 0.7653; neighbours 1 H at 1.19 Å, 5 B at 1.74–1.77 Å
B ×4 at 0.6171 0.4149 0.6806; neighbours 1 H at 1.19 Å, 5 B at 1.75–1.81 Å
B ×4 at 0.8041 0.3452 0.6368; neighbours 1 H at 1.19 Å, 5 B at 1.73–1.79 Å
B ×4 at 0.9136 0.2857 0.2159; neighbours 1 H at 1.19 Å, 5 B at 1.71–1.80 Å
B ×4 at 0.5769 0.3110 0.7811; neighbours 2 H at 1.19–1.30 Å, 4 B at 1.74–1.91 Å
B ×4 at 0.4253 0.3132 0.6626; neighbours 2 H at 1.18–1.37 Å, 3 B at 1.75–1.95 Å, 1 Se at 2.08 Å
B ×4 at 0.5879 0.3158 0.5666; neighbours 1 H at 1.18 Å, 3 B at 1.77–1.95 Å, 1 Se at 2.11 Å
B ×4 at 0.7881 0.1776 0.5962; neighbours 2 H at 1.19–1.33 Å, 3 B at 1.73–1.78 Å
B ×4 at 0.7879 0.4319 0.2004; neighbours 3 H at 1.18–1.33 Å, 3 B at 1.71–1.79 Å
B ×4 at 0.7645 0.3218 0.3019; neighbours 2 H at 1.18–1.32 Å, 4 B at 1.75–1.91 Å
H ×4 at 0.1216 0.3092 0.9167; neighbours 1 C at 1.09 Å
H ×4 at 0.2539 0.1571 0.9267; neighbours 1 C at 1.09 Å
H ×4 at 0.1088 0.1898 0.0146; neighbours 1 C at 1.09 Å
H ×4 at 0.8718 0.4197 0.8272; neighbours 1 B at 1.19 Å
H ×4 at 0.4038 0.4651 0.3219; neighbours 1 B at 1.19 Å
H ×4 at 0.8899 0.4198 0.5951; neighbours 1 B at 1.19 Å
H ×4 at 0.0717 0.2916 0.2360; neighbours 1 B at 1.19 Å
H ×4 at 0.5219 0.3569 0.8503; neighbours 1 B at 1.19 Å
H ×4 at 0.2864 0.3691 0.6580; neighbours 1 B at 1.18 Å
H ×4 at 0.5605 0.3782 0.4911; neighbours 1 B at 1.18 Å
H ×4 at 0.8422 0.3648 0.0257; neighbours 1 B at 1.19 Å
H ×4 at 0.1650 0.4535 0.7930; neighbours 1 B at 1.18 Å
H ×4 at 0.8130 0.3648 0.3832; neighbours 1 B at 1.18 Å
H ×4 at 0.4585 0.2766 0.2402; neighbours 2 B at 1.30–1.37 Å
H ×4 at 0.6763 0.4186 0.1168; neighbours 2 B at 1.30–1.33 Å
H ×4 at 0.6587 0.4154 0.2538; neighbours 2 B at 1.32 Å
C ×4 at 0.1942 0.2347 0.9673; neighbours 3 H at 1.09 Å, 1 Se at 1.95 Å
Se ×4 at 0.3860 0.3340 0.0510; neighbours 1 C at 1.95 Å, 2 B at 2.08–2.11 Å
Volume 250.2 Å³ per formula unit, formation energy −46 kcal/mol

---

### GdZr6P9O36
Space group P-3c1 (No. 165), 104 atoms in the conventional cell
Cell: a = 8.821 Å, c = 22.625 Å
Gd ×2 at 0.0000 0.0000 0.5000; neighbours 6 O at 2.36 Å
Zr ×4 at 0.3333 0.6667 0.5300; neighbours 6 O at 2.04–2.09 Å
Zr ×4 at 0.0000 0.0000 0.6494; neighbours 6 O at 1.98–2.20 Å
Zr ×4 at 0.3333 0.6667 0.8121; neighbours 6 O at 2.04–2.08 Å
P ×12 at 0.3749 0.3204 0.5790; neighbours 4 O at 1.51–1.57 Å
P ×6 at 0.2921 0.0000 0.7500; neighbours 4 O at 1.50–1.54 Å
O ×12 at 0.4568 0.2949 0.5234; neighbours 1 P at 1.52 Å, 1 Zr at 2.09 Å
O ×12 at 0.3693 0.4897 0.5772; neighbours 1 P at 1.52 Å, 1 Zr at 2.04 Å
O ×12 at 0.1814 0.1641 0.5793; neighbours 1 P at 1.57 Å, 1 Zr at 2.20 Å, 1 Gd at 2.36 Å
O ×12 at 0.0298 0.2041 0.6958; neighbours 1 P at 1.54 Å, 1 Zr at 1.98 Å
O ×12 at 0.4661 0.3131 0.6344; neighbours 1 P at 1.51 Å, 1 Zr at 2.08 Å
O ×12 at 0.4688 0.1599 0.7408; neighbours 1 P at 1.50 Å, 1 Zr at 2.04 Å
Volume 762.3 Å³ per formula unit, formation energy −3713 kcal/mol

---

### KNbN2
Space group Pbca (No. 61), 64 atoms in the conventional cell
Cell: a = 5.859 Å, b = 11.734 Å, c = 16.523 Å
K ×8 at 0.2627 0.5054 0.4407; neighbours 6 N at 2.73–3.58 Å
K ×8 at 0.2826 0.7627 0.3165; neighbours 8 N at 2.89–3.49 Å
Nb ×8 at 0.7674 0.5091 0.3102; neighbours 4 N at 1.93 Å
Nb ×8 at 0.7671 0.7651 0.4349; neighbours 4 N at 1.93 Å
N ×8 at 0.0492 0.8007 0.4905; neighbours 2 Nb at 1.93 Å, 3 K at 2.77–3.21 Å
N ×8 at 0.6406 0.9066 0.3961; neighbours 2 Nb at 1.93 Å, 3 K at 2.73–3.00 Å
N ×8 at 0.8201 0.6650 0.3436; neighbours 2 Nb at 1.94 Å, 4 K at 2.89–3.58 Å
N ×8 at 0.5512 0.9805 0.2149; neighbours 2 Nb at 1.93 Å, 4 K at 2.81–3.49 Å
Volume 71.0 Å³ per formula unit, formation energy −72 kcal/mol

---

### Li4NCl
Space group R-3m (No. 166), 18 atoms in the conventional cell
Cell: a = 3.615 Å, c = 19.648 Å
Li ×6 at 0.0000 0.0000 0.9032; neighbours 1 N at 1.90 Å, 3 Cl at 2.50 Å
Li ×6 at 0.6667 0.3333 0.9894; neighbours 3 N at 2.10 Å
N ×3 at 0.0000 0.0000 0.0000; neighbours 8 Li at 1.90–2.10 Å
Cl ×3 at 0.6667 0.3333 0.8333; neighbours 6 Li at 2.50 Å
Volume 74.1 Å³ per formula unit, formation energy −141 kcal/mol

---

### AsN2SO8
Space group P1 (No. 1), 48 atoms in the conventional cell
Cell: a = 7.318 Å, b = 7.835 Å, c = 12.621 Å, α = 91.83 °, β = 93.97 °, γ = 96.02 °
As ×1 at 0.2954 0.0079 0.2359; neighbours 4 O at 1.61–1.87 Å, 1 S at 2.57 Å
As ×1 at 0.9186 0.4157 0.7660; neighbours 4 O at 1.61–1.83 Å
As ×1 at 0.5818 0.8817 0.7870; neighbours 4 O at 1.61–1.83 Å
As ×1 at 0.1680 0.4910 0.2482; neighbours 4 O at 1.61–1.88 Å, 1 S at 2.57 Å
S ×1 at 0.9557 0.9952 0.2781; neighbours 4 O at 1.42–1.57 Å, 1 As at 2.57 Å
S ×1 at 0.5287 0.5001 0.7277; neighbours 4 O at 1.42–1.57 Å
S ×1 at 0.9388 0.0420 0.7129; neighbours 4 O at 1.41–1.56 Å
S ×1 at 0.5174 0.5402 0.2302; neighbours 4 O at 1.42–1.57 Å, 1 As at 2.57 Å
N ×1 at 0.9682 0.7540 0.0507; neighbours 1 O at 1.10 Å
N ×1 at 0.2092 0.7592 0.9571; neighbours 1 O at 1.11 Å
N ×1 at 0.4378 0.2600 0.9484; neighbours 1 O at 1.11 Å
N ×1 at 0.6592 0.2201 0.0687; neighbours 1 O at 1.11 Å
N ×1 at 0.4500 0.1503 0.5361; neighbours 1 O at 1.12 Å
N ×1 at 0.9183 0.3162 0.4901; neighbours 1 O at 1.07 Å
N ×1 at 0.4946 0.8620 0.4885; neighbours 1 O at 1.09 Å
N ×1 at 0.0978 0.7658 0.5295; neighbours 1 O at 1.13 Å
O ×1 at 0.3235 0.9867 0.1109; neighbours 1 As at 1.61 Å
O ×1 at 0.9934 0.5190 0.8752; neighbours 1 As at 1.61 Å
O ×1 at 0.5585 0.9673 0.9028; neighbours 1 As at 1.62 Å
O ×1 at 0.0477 0.4816 0.1358; neighbours 1 As at 1.61 Å
O ×1 at 0.4448 0.0428 0.3361; neighbours 1 As at 1.61 Å
O ×1 at 0.9661 0.4591 0.6458; neighbours 1 As at 1.62 Å
O ×1 at 0.4731 0.9114 0.6750; neighbours 1 As at 1.61 Å
O ×1 at 0.1059 0.4825 0.3681; neighbours 1 As at 1.61 Å
O ×1 at 0.1015 0.1439 0.2481; neighbours 1 S at 1.57 Å, 1 As at 1.87 Å
O ×1 at 0.6679 0.3763 0.7686; neighbours 1 S at 1.55 Å, 1 As at 1.83 Å
O ×1 at 0.8299 0.8969 0.7704; neighbours 1 S at 1.55 Å, 1 As at 1.83 Å
O ×1 at 0.3651 0.6648 0.2436; neighbours 1 S at 1.57 Å, 1 As at 1.88 Å
O ×1 at 0.8362 0.7298 0.0019; neighbours 1 N at 1.10 Å
O ×1 at 0.3095 0.6729 0.9881; neighbours 1 N at 1.11 Å
O ×1 at 0.2958 0.2389 0.9737; neighbours 1 N at 1.11 Å
O ×1 at 0.7889 0.2177 0.0286; neighbours 1 N at 1.11 Å
O ×1 at 0.9047 0.0253 0.3833; neighbours 1 S at 1.42 Å
O ×1 at 0.5677 0.5530 0.6243; neighbours 1 S at 1.42 Å
O ×1 at 0.8369 0.0811 0.6179; neighbours 1 S at 1.43 Å
O ×1 at 0.6464 0.5566 0.3204; neighbours 1 S at 1.42 Å
O ×1 at 0.8133 0.9601 0.1955; neighbours 1 S at 1.42 Å
O ×1 at 0.3523 0.4184 0.7461; neighbours 1 S at 1.42 Å
O ×1 at 0.1196 0.9957 0.7083; neighbours 1 S at 1.41 Å
O ×1 at 0.5856 0.5479 0.1274; neighbours 1 S at 1.42 Å
O ×1 at 0.0973 0.8580 0.2753; neighbours 1 S at 1.57 Å, 1 As at 1.87 Å
O ×1 at 0.5769 0.6537 0.8108; neighbours 1 S at 1.57 Å, 1 As at 1.82 Å
O ×1 at 0.9419 0.1945 0.7962; neighbours 1 S at 1.56 Å, 1 As at 1.81 Å
O ×1 at 0.3757 0.3756 0.2348; neighbours 1 S at 1.57 Å, 1 As at 1.86 Å
O ×1 at 0.6345 0.8297 0.4811; neighbours 1 N at 1.09 Å
O ×1 at 0.2163 0.6883 0.5486; neighbours 1 N at 1.13 Å
O ×1 at 0.3008 0.1685 0.5404; neighbours 1 N at 1.12 Å
O ×1 at 0.7825 0.3404 0.4620; neighbours 1 N at 1.07 Å
Volume 179.3 Å³ per formula unit, formation energy −186 kcal/mol

Relaxed crystal structures (±0.05 eV/atom)

Sr2Cu2AlSbO7
Space group Ima2 (No. 46), 52 atoms in the conventional cell
Cell: a = 23.627 Å, b = 5.284 Å, c = 5.254 Å
Sr ×8 at 0.6417 0.5031 0.9834
Al ×4 at 0.0000 0.5000 0.9857
Cu ×8 at 0.5585 0.4999 0.4864
Sb ×4 at 0.7500 0.9959 0.9843
O ×4 at 0.7500 0.6390 0.8452
O ×8 at 0.5526 0.3225 0.8092
O ×8 at 0.5520 0.6777 0.1642
O ×8 at 0.6608 0.9889 0.9943
Volume 164.0 Å³ per formula unit, formation energy -2.147 eV/atom

---

Y5Pd2Bi
Space group I4/mcm (No. 140), 32 atoms in the conventional cell
Cell: a = 7.755 Å, c = 13.579 Å
Y ×4 at 0.5000 0.5000 0.0000
Y ×16 at 0.6548 0.1548 0.1418
Bi ×4 at 0.5000 0.5000 0.2500
Pd ×8 at 0.6371 0.1371 0.5000
Volume 204.2 Å³ per formula unit, formation energy -0.771 eV/atom
Same arrangement of atoms: Ho5Ni2Sb, Dy5Pd2Sb, Tm5Pd2Bi, Er5Ni2Bi

---

Al13H18Si5ClO38
Space group F-43m (No. 216), 300 atoms in the conventional cell
Cell: a = 13.883 Å
Al ×48 at 0.9840 0.6638 0.8362
Al ×4 at 0.0000 0.5000 0.0000
Si ×16 at 0.8630 0.8630 0.8630
Si ×4 at 0.0000 0.0000 0.0000
H ×48 at 0.0565 0.5565 0.7292
H ×24 at 0.0975 0.7500 0.7500
Cl ×4 at 0.2500 0.7500 0.7500
O ×24 at 0.0273 0.7500 0.7500
O ×48 at 0.0721 0.5721 0.7946
O ×48 at 0.7517 0.8884 0.8884
O ×16 at 0.9254 0.4254 0.0746
O ×16 at 0.9325 0.9325 0.9325
Volume 668.9 Å³ per formula unit, formation energy -2.572 eV/atom